# Relaxed crystal structure (computed, ±0.03 eV/atom)

Na3InZrSi2SO12
Space group Cc (No. 9), 80 atoms in the conventional cell
Cell: a = 15.648 Å, b = 9.082 Å, c = 9.129 Å, β = 125.56 °
Na ×4 at 0.8114 0.4373 0.3886; neighbours 7 O at 2.25–2.87 Å
Na ×4 at 0.6698 0.9298 0.1048; neighbours 8 O at 2.38–2.96 Å
Na ×4 at 0.7259 0.7343 0.4638; neighbours 6 O at 2.27–2.80 Å
Zr ×4 at 0.8995 0.7435 0.3574; neighbours 6 O at 1.97–2.28 Å
In ×4 at 0.1045 0.2434 0.6506; neighbours 6 O at 2.05–2.37 Å
Si ×4 at 0.6525 0.5964 0.0381; neighbours 4 O at 1.60–1.65 Å
Si ×4 at 0.0054 0.5460 0.7512; neighbours 4 O at 1.61–1.65 Å
S ×4 at 0.3506 0.5904 0.4676; neighbours 4 O at 1.45–1.48 Å
O ×4 at 0.1740 0.1333 0.8907; neighbours 1 Si at 1.60 Å, 1 In at 2.05 Å, 1 Na at 2.25 Å
O ×4 at 0.0809 0.4489 0.7226; neighbours 1 Si at 1.61 Å, 1 In at 2.08 Å, 2 Na at 2.46–2.91 Å
O ×4 at 0.9585 0.1280 0.5413; neighbours 1 S at 1.45 Å, 1 In at 2.16 Å
O ×4 at 0.8282 0.8793 0.1009; neighbours 1 S at 1.48 Å, 1 Zr at 2.28 Å, 1 Na at 2.54 Å
O ×4 at 0.9287 0.5650 0.2692; neighbours 1 Si at 1.65 Å, 1 Zr at 1.98 Å, 2 Na at 2.83–2.87 Å
O ×4 at 0.0374 0.8383 0.4717; neighbours 1 Si at 1.64 Å, 1 Zr at 1.97 Å, 1 Na at 2.96 Å
O ×4 at 0.2806 0.3255 0.8008; neighbours 1 S at 1.47 Å, 1 In at 2.37 Å, 3 Na at 2.47–2.80 Å
O ×4 at 0.0811 0.3566 0.4286; neighbours 1 Si at 1.61 Å, 1 In at 2.11 Å, 2 Na at 2.37 Å
O ×4 at 0.6684 0.5771 0.5823; neighbours 1 Si at 1.61 Å, 1 In at 2.10 Å, 2 Na at 2.27–2.36 Å
O ×4 at 0.7391 0.6870 0.2245; neighbours 1 Si at 1.65 Å, 1 Zr at 2.12 Å, 3 Na at 2.35–2.59 Å
O ×4 at 0.9221 0.6431 0.5723; neighbours 1 Si at 1.63 Å, 1 Zr at 2.00 Å, 2 Na at 2.43–2.75 Å
O ×4 at 0.3313 0.4318 0.4230; neighbours 1 S at 1.48 Å, 1 Zr at 2.27 Å, 2 Na at 2.51–2.61 Å
Volume 263.9 Å³ per formula unit, formation energy -2.579 eV/atom